Mixtures of solids and their lowest-energy products at 0 K (calculated)

Si3N4 + Hf3N4: no products of lower energy found
OsCl4 + ZrCl4: no products of lower energy found


Isostructural A3Si6N11, A = Sc, Y and La, P4bm (No. 100) (±5 kJ/mol per atom)

compound,a (Å),c (Å),A–N distance (Å),formation energy (kJ/mol)
Sc3Si6N11,9.667,4.805,2.15,-2607
Y3Si6N11,9.865,4.831,2.33,-2861
La3Si6N11,10.161,4.828,2.53,-2814


Solid-state reactions, energies at 0 K

2 Si3N4 + 5 Ca3N2 = 3 Ca5Si2N6   -246 ± 30 kcal/mol
MnO + 9 CoO = Co9MnO10   2 ± 8 kcal/mol
Li2O + Cs2O = 2 CsLiO   5 ± 2 kcal/mol


Si3N4 + 5 LaN = La5Si3N9   -2.30 ± 0.6 eV
HgO + CdO = CdHgO2   -0.03 ± 0.07 eV
3 K2O + 2 PbO = K6Pb2O5   -2.74 ± 0.2 eV
7 MgO + 2 CuO = Mg7Cu2O9   0.58 ± 0.3 eV